Crystal structure (calculated, from a machine-learned potential, ±0.7 kcal/mol per atom)

Mg6Te5O16
Space group Pnma (No. 62), 108 atoms in the conventional cell
Cell: a = 10.996 Å, b = 10.232 Å, c = 12.859 Å
Mg ×8 at 0.2478 0.0691 0.0079; neighbours 6 O at 2.04–2.19 Å
Mg ×8 at 0.2501 0.0920 0.2696; neighbours 5 O at 2.03–2.08 Å
Mg ×8 at 0.0156 0.5738 0.1057; neighbours 6 O at 2.01–2.15 Å
Te ×4 at 0.1960 0.2500 0.8176; neighbours 4 O at 1.89–2.04 Å
Te ×4 at 0.0334 0.2500 0.1375; neighbours 3 O at 1.84–1.89 Å
Te ×4 at 0.2200 0.2500 0.5081; neighbours 3 O at 1.86 Å
Te ×8 at 0.0072 0.0405 0.6374; neighbours 3 O at 1.86–1.89 Å
O ×8 at 0.3641 0.0771 0.1436; neighbours 1 Te at 1.86 Å, 2 Mg at 2.05–2.17 Å
O ×8 at 0.3275 0.5561 0.3505; neighbours 3 Mg at 2.03–2.19 Å, 1 Te at 2.04 Å
O ×4 at 0.7798 0.2500 0.5535; neighbours 1 Te at 1.90 Å, 2 Mg at 2.04 Å
O ×4 at 0.2740 0.2500 0.3699; neighbours 1 Te at 1.87 Å, 2 Mg at 2.08 Å
O ×8 at 0.0581 0.1117 0.0429; neighbours 1 Te at 1.89 Å, 3 Mg at 2.11–2.18 Å
O ×4 at 0.1925 0.2500 0.1816; neighbours 1 Te at 1.84 Å, 2 Mg at 2.07 Å
O ×8 at 0.1041 0.0409 0.4510; neighbours 1 Te at 1.87 Å, 1 Mg at 2.11 Å
O ×8 at 0.0776 0.0150 0.2430; neighbours 1 Te at 1.89 Å, 2 Mg at 2.08–2.10 Å
O ×8 at 0.1848 0.6113 0.0540; neighbours 1 Te at 1.86 Å, 2 Mg at 2.01–2.06 Å
O ×4 at 0.0248 0.2500 0.8333; neighbours 1 Te at 1.89 Å, 2 Mg at 2.02 Å
Volume 361.7 Å³ per formula unit, formation energy -1305 kcal/mol